Crystal structure (computed, from a machine-learned potential, ±0.05 eV per atom)

HoCoGe
Space group Pnma (No. 62), 12 atoms in the conventional cell
Cell: a = 6.854 Å, b = 4.193 Å, c = 7.141 Å
Ho ×4 at 0.4911 0.7500 0.1961; neighbours 6 Co at 2.85–3.36 Å, 6 Ge at 2.93–3.21 Å, 6 Ho at 3.50–4.19 Å
Co ×4 at 0.6507 0.7500 0.5649; neighbours 4 Ge at 2.45–2.57 Å, 6 Ho at 2.85–3.36 Å, 2 Co at 3.09 Å
Ge ×4 at 0.2953 0.7500 0.6037; neighbours 4 Co at 2.45–2.57 Å, 6 Ho at 2.93–3.21 Å
Volume 51.3 Å³ per formula unit, formation energy -2.28 eV per formula unit